Lowest-energy products of mixtures of solids, 0 K (calculated, from a machine-learned potential)

Tl2Te + Na2Te: no products of lower energy found

LaBr3 + 3 Na -> La + 3 NaBr
Formation energies (eV): LaBr3 -9.17; Na 0.00; La 0.00; NaBr -3.68.
ΔE = 1×(0.00) + 3×(-3.68) − 1×(-9.17) − 3×(0.00) = -1.87 ± 0.14 eV

BiI3 + EuI2: no products of lower energy found

AlBr3 + Zn: no products of lower energy found

4 BN + 5 Ho -> HoB4 + 4 HoN
Formation energies (eV): BN -2.6732; Ho 0.0000; HoB4 -3.1733; HoN -3.8265.
ΔE = 1×(-3.1733) + 4×(-3.8265) − 4×(-2.6732) − 5×(0.0000) ≈ -7.79 ± 1.1 eV

As2O5 + 2 Nb -> 2 As + Nb2O5
Formation energies (eV): As2O5 -9.46; Nb 0.00; As 0.00; Nb2O5 -19.89.
ΔE = 2×(0.00) + 1×(-19.89) − 1×(-9.46) − 2×(0.00) = -10.43 ± 0.18 eV

P2S3 + 3 Ba -> 2 P + 3 BaS
Formation energies (eV): P2S3 -1.053; Ba 0.000; P 0.000; BaS -4.907.
ΔE = 2×(0.000) + 3×(-4.907) − 1×(-1.053) − 3×(0.000) ≈ -13.67 ± 0.3 eV

4 XeF6 + 6 Mn -> Xe + 6 MnF3 + 3 XeF2
Formation energies (eV): XeF6 -3.4754; Mn 0.0000; Xe 0.0000; MnF3 -10.8423; XeF2 -1.5709.
ΔE = 1×(0.0000) + 6×(-10.8423) + 3×(-1.5709) − 4×(-3.4754) − 6×(0.0000) ≈ -55.86 ± 0.7 eV

AcI3 + ErI3: no products of lower energy found

BiF3 + Mo -> Bi + MoF3
Formation energies (eV): BiF3 -9.48; Mo 0.00; Bi 0.00; MoF3 -9.58.
ΔE = 1×(0.00) + 1×(-9.58) − 1×(-9.48) − 1×(0.00) = -0.10 ± 0.1 eV

Crystal structure (±0.03 eV per atom)

### Tl2SnTe3
Space group Pnma (No. 62), 48 atoms in the conventional cell
Cell: a = 8.363 Å, b = 22.196 Å, c = 8.451 Å
Tl ×8; neighbours 5 Te at 3.40–3.53 Å, 2 Tl at 3.49–3.56 Å
Tl ×8; neighbours 4 Te at 3.34–3.48 Å, 1 Tl at 3.49 Å
Sn ×8; neighbours 4 Te at 2.74–2.82 Å
Te ×8; neighbours 1 Sn at 2.74 Å, 4 Tl at 3.35–3.49 Å
Te ×8; neighbours 1 Sn at 2.75 Å, 4 Tl at 3.34–3.51 Å
Te ×4; neighbours 2 Sn at 2.82 Å, 2 Tl at 3.53 Å
Te ×4; neighbours 2 Sn at 2.81 Å
Volume 196.1 Å³ per formula unit, formation energy −1.61 eV per formula unit